Reactions of solids, 0 K (calculated)

3 CdF2 + 2 YBr3 -> 3 CdBr2 + 2 YF3
Formation energies (kJ/mol): CdF2 -705; YBr3 -834; CdBr2 -305; YF3 -1734.
ΔE = 3×(-305) + 2×(-1734) − 3×(-705) − 2×(-834) = -600 ± 12 kJ/mol

3 K2S + Lu2Se3 -> 3 K2Se + Lu2S3
Formation energies (kJ/mol): K2S -363; Lu2Se3 -1023; K2Se -371; Lu2S3 -1128.
ΔE = 3×(-371) + 1×(-1128) − 3×(-363) − 1×(-1023) = -129 ± 40 kJ/mol

Ag2O + BaSe -> Ag2Se + BaO
Formation energies (kJ/mol): Ag2O -35; BaSe -462; Ag2Se -41; BaO -553.
ΔE = 1×(-41) + 1×(-553) − 1×(-35) − 1×(-462) = -97 ± 14 kJ/mol

3 CaTe + Sr3N2 -> Ca3N2 + 3 SrTe
Formation energies (kJ/mol): CaTe -365.5; Sr3N2 -286.0; Ca3N2 -406.8; SrTe -390.1.
ΔE = 1×(-406.8) + 3×(-390.1) − 3×(-365.5) − 1×(-286.0) ≈ -195 ± 40 kJ/mol

3 MgBr2 + 2 LaCl3 -> 3 MgCl2 + 2 LaBr3
Formation energies (kJ/mol): MgBr2 -511.99; LaCl3 -1075.61; MgCl2 -643.56; LaBr3 -884.98.
ΔE = 3×(-643.56) + 2×(-884.98) − 3×(-511.99) − 2×(-1075.61) ≈ -13 ± 12 kJ/mol

4 GaF3 + 3 ZrCl4 -> 4 GaCl3 + 3 ZrF4
Formation energies (kJ/mol): GaF3 -1135.1; ZrCl4 -988.4; GaCl3 -522.1; ZrF4 -1918.8.
ΔE = 4×(-522.1) + 3×(-1918.8) − 4×(-1135.1) − 3×(-988.4) ≈ -339 ± 20 kJ/mol